Crystal structures of S (computed, ±0.15 kcal/mol)

A) P2_1/c, 23.8 Å³ per formula unit, relative energy 0.5 kcal/mol; a = 9.619 Å, b = 7.613 Å, c = 9.298 Å, β = 102.3 °
   S: 2 S at 2.00–2.18 Å

B) C2/c, 24.1 Å³ per formula unit, relative energy 0.5 kcal/mol; a = 19.099 Å, b = 9.411 Å, c = 8.748 Å, β = 100.9 °
   S: 2 S at 2.05–2.08 Å

C) C2, 24.6 Å³ per formula unit, relative energy 0.0 kcal/mol; a = 17.187 Å, b = 8.995 Å, c = 13.824 Å, β = 113.0 °
   S: 2 S at 2.06 Å

D) P2_1, 25.2 Å³ per formula unit, relative energy 0.1 kcal/mol; a = 10.613 Å, b = 10.604 Å, c = 10.813 Å, β = 95.8 °
   S: 2 S at 2.05 Å

E) P1, 26.8 Å³ per formula unit, relative energy 5.3 kcal/mol; a = 4.465 Å, b = 10.984 Å, c = 11.080 Å, α = 63.0 °, β = 88.0 °, γ = 85.7 °
   S: 1 to 2 S at 1.92–2.21 Å

F) C2/m, 21.4 Å³ per formula unit, relative energy 6.8 kcal/mol; a = 7.427 Å, b = 3.035 Å, c = 3.837 Å, β = 97.9 °
   S: 1 S at 1.91 Å


Crystal structures of SO4 (±0.8 kcal/mol)

1) C2/c, 78.9 Å³ per formula unit, energy above the lowest 0.0 kcal/mol; a = 8.589 Å, b = 4.610 Å, c = 8.664 Å, β = 113.0 °
   S (0.500, 0.582, 0.750): 4 O at 1.47 Å
   O (0.544, 0.754, 0.904): 1 S at 1.47 Å
   O (0.156, 0.911, 0.798): 1 S at 1.47 Å
2) I222, 79.3 Å³ per formula unit, energy above the lowest 0.1 kcal/mol; a = 4.766 Å, b = 4.858 Å, c = 6.853 Å
   S (0.000, 0.000, 0.500): 4 O at 1.47 Å
   O (0.166, 0.196, 0.386): 1 S at 1.47 Å
3) C2/c, 78.6 Å³ per formula unit, energy above the lowest 0.0 kcal/mol; a = 8.554 Å, b = 4.616 Å, c = 8.623 Å, β = 112.6 °
   S (0.500, 0.917, 0.250): 4 O at 1.47 Å
   O (0.656, 0.912, 0.797): 1 S at 1.47 Å
   O (0.544, 0.745, 0.404): 1 S at 1.47 Å


Crystal structures of Sb (±0.6 kJ/mol)

1) R-3m, 30.0 Å³ per formula unit, energy above the lowest 0.0 kJ/mol; a = 4.294 Å, c = 11.256 Å
   Sb (0.333, 0.667, 0.932): 6 Sb at 2.91–3.33 Å

2) Fm-3m, 26.2 Å³ per formula unit, energy above the lowest 33.0 kJ/mol; a = 4.715 Å
   Sb (0.000, 0.000, 0.000): 12 Sb at 3.33 Å

3) Imma, 29.0 Å³ per formula unit, energy above the lowest 4.2 kJ/mol; a = 4.287 Å, b = 12.300 Å, c = 4.395 Å
   Sb (0.000, 0.623, 0.478): 6 Sb at 2.94–3.21 Å

4) P2/m, 30.2 Å³ per formula unit, energy above the lowest 4.4 kJ/mol; a = 4.728 Å, b = 4.245 Å, c = 6.446 Å, β = 111.1 °
   Sb (0.344, 0.500, 0.264): 3 Sb at 2.86–2.90 Å
   Sb (0.926, 0.000, 0.264): 3 Sb at 2.87–2.90 Å


Crystal structures of Sb2BrF15 (±12 kJ/mol)

a) P2_1/c, 251.2 Å³ per formula unit, relative energy 10.6 kJ/mol; a = 5.095 Å, b = 14.108 Å, c = 13.992 Å, β = 92.6 °
   Sb: 6 F at 1.84–2.02 Å
   Br: 4 F at 1.68–1.75 Å
   F: 0 to 2 Sb at 1.84–2.02 Å, 0 to 1 Br at 1.68–1.75 Å
b) P2_1/c, 255.1 Å³ per formula unit, relative energy 0.0 kJ/mol; a = 5.066 Å, b = 14.302 Å, c = 14.103 Å, β = 93.0 °
   Sb: 6 F at 1.84–2.05 Å
   Br: 4 F at 1.67–1.74 Å
   F: 0 to 1 Br at 1.67–1.74 Å, 0 to 2 Sb at 1.84–2.05 Å


Crystal structures of Sb2F13 (±7 meV/atom)

A) P1, 232.0 Å³ per formula unit, relative energy 33 meV/atom
   Sb: 6 F at 1.83–2.26 Å
   F: 0 to 2 Sb at 1.83–2.26 Å
B) P1, 286.5 Å³ per formula unit, relative energy 6 meV/atom
   Sb: 6 F at 1.83–2.05 Å
   F: 0 to 2 Sb at 1.83–2.05 Å
C) P-1, 230.8 Å³ per formula unit, relative energy 0 meV/atom
   Sb: 6 F at 1.83–2.05 Å
   F: 0 to 2 Sb at 1.83–2.05 Å


Crystal structures of Sb2O3 (±0.8 kcal/mol)

a) Fd-3m, 84.8 Å³ per formula unit, energy above the lowest 0.0 kcal/mol; a = 11.068 Å
   Sb: 3 O at 1.98 Å
   O: 2 Sb at 1.98 Å

b) P2_1/m, 98.5 Å³ per formula unit, energy above the lowest 9.0 kcal/mol; a = 5.661 Å, b = 4.154 Å, c = 8.519 Å, β = 100.4 °
   Sb: 4 O at 1.92–2.17 Å
   O: 2 to 3 Sb at 1.92–2.17 Å

c) P2_12_12_1, 80.6 Å³ per formula unit, energy above the lowest 4.2 kcal/mol; a = 7.444 Å, b = 7.540 Å, c = 11.483 Å
   Sb: 3 O at 1.97–2.03 Å
   O: 2 Sb at 1.97–2.03 Å

d) P2_1/c, 86.7 Å³ per formula unit, energy above the lowest 3.0 kcal/mol; a = 8.158 Å, b = 4.724 Å, c = 10.559 Å, β = 121.5 °
   Sb: 3 to 4 O at 1.95–2.41 Å
   O: 2 to 3 Sb at 1.95–2.41 Å